Crystal structures of Na2VP2O8 (computed, ±8 kJ/mol)

1) P4bm, 164.2 Å³ per formula unit, energy above the lowest 49.4 kJ/mol
   Na: 8 O at 2.58–2.76 Å
   V: 5 O at 1.59–1.96 Å
   P: 4 O at 1.49–1.61 Å
   O: 0 to 2 P at 1.49–1.61 Å, 0 to 3 Na at 2.58–2.76 Å, 0 to 1 V at 1.59–1.96 Å
2) P2_1/c, 157.0 Å³ per formula unit, energy above the lowest 0.0 kJ/mol
   Na: 6 to 7 O at 2.27–2.94 Å
   V: 6 O at 1.62–2.13 Å
   P: 4 O at 1.50–1.62 Å
   O: 0 to 2 P at 1.50–1.62 Å, 1 to 3 Na at 2.27–2.94 Å, 0 to 1 V at 1.62–2.13 Å

Crystal structures of Na2W2O7 (±7 meV/atom)

A) Cmce, 156.0 Å³ per formula unit, relative energy 0 meV/atom; a = 7.199 Å, b = 11.820 Å, c = 14.671 Å
   Na: 6 O at 2.35–2.55 Å
   W: 4 to 6 O at 1.74–2.25 Å
   O: 1 to 2 W at 1.74–2.25 Å, 1 to 3 Na at 2.35–2.55 Å
B) P2_1, 136.4 Å³ per formula unit, relative energy 6 meV/atom; a = 3.803 Å, b = 5.424 Å, c = 13.362 Å, β = 98.2 °
   Na: 7 to 12 O at 2.35–3.00 Å
   W: 6 O at 1.74–2.26 Å
   O: 1 to 2 W at 1.74–2.26 Å, 2 to 4 Na at 2.35–3.00 Å

Crystal structures of Na2Zn2S3

1) P2_1/c, 148.6 Å³ per formula unit, energy above the lowest 53 meV/atom; a = 6.903 Å, b = 7.073 Å, c = 6.888 Å, β = 117.9 °
   Na (0.636, 0.836, 0.401): 4 S at 2.73–3.15 Å
   Zn (0.844, 0.117, 0.071): 4 S at 2.32–2.39 Å
   S (0.861, 0.408, 0.234): 3 Zn at 2.32–2.39 Å, 2 Na at 2.76–3.15 Å
   S (0.500, 0.000, 0.000): 2 Zn at 2.34 Å, 4 Na at 2.73–2.75 Å

2) C2/c, 141.6 Å³ per formula unit, energy above the lowest 0 meV/atom; a = 14.606 Å, b = 13.019 Å, c = 6.661 Å, β = 116.6 °
   Na (0.601, 0.414, 0.628): 5 S at 2.71–3.28 Å
   Na (0.000, 0.719, 0.750): 6 S at 2.84–2.95 Å
   Na (0.000, 0.430, 0.750): 6 S at 2.85–2.95 Å
   Zn (0.214, 0.576, 0.798): 4 S at 2.33–2.40 Å
   Zn (0.184, 0.267, 0.759): 4 S at 2.32–2.43 Å
   S (0.150, 0.426, 0.570): 3 Zn at 2.36–2.40 Å, 4 Na at 2.93–3.28 Å
   S (0.137, 0.717, 0.555): 3 Zn at 2.36–2.43 Å, 3 Na at 2.71–2.85 Å
   S (0.113, 0.118, 0.556): 2 Zn at 2.32 Å, 4 Na at 2.71–2.90 Å

3) P4_32_12, 140.8 Å³ per formula unit, energy above the lowest 49 meV/atom; a = 6.999 Å, c = 11.495 Å
   Na (0.442, 0.825, 0.438): 6 S at 2.73–3.51 Å
   Zn (0.695, 0.471, 0.135): 4 S at 2.27–2.41 Å
   S (0.076, 0.770, 0.580): 3 Zn at 2.37–2.41 Å, 4 Na at 2.90–3.06 Å
   S (0.207, 0.793, 0.250): 2 Zn at 2.27 Å, 4 Na at 2.73–3.51 Å